## Relaxed crystal structures (computed, machine-learned potential, ±0.7 kcal/mol per atom)

FeV2O4
Space group I4_1/a (No. 88), 28 atoms in the conventional cell, origin choice 2
Cell: a = 6.013 Å, c = 8.272 Å
V ×8 at 0.2500 0.2500 0.2500; neighbours 6 O at 2.01–2.03 Å
Fe ×4 at 0.0000 0.7500 0.3750; neighbours 4 O at 1.99 Å
O ×16 at 0.7242 0.2528 0.4924; neighbours 1 Fe at 1.99 Å, 3 V at 2.01–2.03 Å
Volume 74.8 Å³ per formula unit, formation energy -365 kcal/mol
Same arrangement of atoms: MnV2O4, CaTi2O4, ZnNi2O4

---

Tl2Hg3S4
Space group C2/c (No. 15), 36 atoms in the conventional cell
Cell: a = 11.483 Å, b = 6.672 Å, c = 12.910 Å, β = 114.94 °
Tl ×8 at 0.1758 0.9206 0.0513; neighbours 4 S at 2.90–3.24 Å
Hg ×4 at 0.0000 0.1258 0.7500; neighbours 4 S at 2.56 Å
Hg ×8 at 0.9408 0.6147 0.8492; neighbours 4 S at 2.36–3.10 Å
S ×8 at 0.3195 0.3909 0.7447; neighbours 3 Hg at 2.36–3.10 Å, 2 Tl at 2.90–3.13 Å
S ×8 at 0.9103 0.3521 0.5732; neighbours 3 Hg at 2.36–3.06 Å, 2 Tl at 3.00–3.24 Å
Volume 224.2 Å³ per formula unit, formation energy -57 kcal/mol

---

TmCl3
Space group R-3c (No. 167), 24 atoms in the conventional cell
Cell: a = 6.408 Å, c = 17.941 Å
Tm ×6 at 0.0000 0.0000 0.0000; neighbours 6 Cl at 2.61 Å
Cl ×18 at 0.9992 0.3326 0.9167; neighbours 2 Tm at 2.61 Å
Volume 106.3 Å³ per formula unit, formation energy -240 kcal/mol
Same arrangement of atoms: MoF3, CoF3, InF3, RhF3

---

CaP2O9
Space group P-1 (No. 2), 24 atoms in the conventional cell
Cell: a = 5.854 Å, b = 7.067 Å, c = 9.884 Å, α = 92.17 °, β = 98.35 °, γ = 110.10 °
Ca ×2 at 0.8719 0.1077 0.8527; neighbours 6 O at 2.25–2.70 Å
P ×2 at 0.5256 0.6729 0.9960; neighbours 4 O at 1.47–1.63 Å, 1 P at 2.36 Å
P ×2 at 0.2876 0.9999 0.6330; neighbours 4 O at 1.50–1.57 Å
O ×2 at 0.3304 0.7513 0.0182; neighbours 1 P at 1.47 Å, 1 Ca at 2.28 Å
O ×2 at 0.7664 0.8154 0.9680; neighbours 1 P at 1.50 Å, 2 Ca at 2.34–2.44 Å
O ×2 at 0.4196 0.4707 0.8876; neighbours 2 P at 1.63 Å
O ×2 at 0.9221 0.4582 0.7390; neighbours 1 O at 1.20 Å, 1 Ca at 2.70 Å
O ×2 at 0.5426 0.0034 0.6837; neighbours 1 P at 1.50 Å, 1 Ca at 2.25 Å
O ×2 at 0.1451 0.0471 0.7353; neighbours 1 P at 1.50 Å, 1 Ca at 2.25 Å
O ×2 at 0.1719 0.7815 0.5569; neighbours 1 P at 1.57 Å
O ×2 at 0.2724 0.1611 0.5311; neighbours 1 P at 1.57 Å
O ×2 at 0.7645 0.5103 0.6768; neighbours 1 O at 1.20 Å
Volume 189.1 Å³ per formula unit, formation energy -503 kcal/mol